## Polymorphs of RbMg6Sn (calculated, machine-learned potential, ±1.2 kcal/mol)

A) Pm, 231.6 Å³ per formula unit, relative energy 0.0 kcal/mol; a = 6.258 Å, b = 4.948 Å, c = 15.084 Å, β = 97.4 °
   Rb: 9 to 12 Mg at 3.40–4.13 Å, 2 to 4 Sn at 3.66–4.09 Å, 2 Rb at 4.95 Å
   Mg: 5 to 9 Mg at 2.94–3.51 Å, 0 to 2 Sn at 2.78–3.39 Å, 0 to 4 Rb at 3.40–4.13 Å
   Sn: 5 to 8 Mg at 2.78–3.39 Å, 2 to 4 Rb at 3.66–4.09 Å

B) Pm, 214.6 Å³ per formula unit, relative energy 15.5 kcal/mol; a = 6.664 Å, b = 5.164 Å, c = 6.664 Å, β = 110.6 °
   Rb: 12 Mg at 3.31–3.73 Å, 2 Sn at 3.89–3.92 Å, 2 Rb at 5.16 Å
   Mg: 7 to 8 Mg at 3.05–3.48 Å, 0 to 2 Sn at 3.10–3.19 Å, 2 Rb at 3.31–3.73 Å
   Sn: 8 Mg at 3.10–3.19 Å, 2 Rb at 3.89–3.92 Å

* * *

## Polymorphs of RbMg6W

a) P-6m2, 181.2 Å³ per formula unit, energy above the lowest 6.1 kcal/mol
   Rb: 12 Mg at 3.20–3.22 Å, 6 W at 4.49 Å, 2 Rb at 5.12 Å
   Mg: 8 Mg at 2.87–3.52 Å, 2 W at 3.05 Å, 2 Rb at 3.20 Å
   Mg: 8 Mg at 3.02–3.37 Å, 2 W at 3.20 Å, 2 Rb at 3.22 Å
   W: 12 Mg at 3.05–3.20 Å, 6 Rb at 4.49 Å
b) P4/mmm, 194.3 Å³ per formula unit, energy above the lowest 0.0 kcal/mol
   Rb: 12 Mg at 3.35–3.51 Å, 2 Rb at 4.32 Å, 4 W at 4.74 Å
   Mg: 8 Mg at 3.23 Å, 2 W at 3.35 Å, 2 Rb at 3.35 Å
   Mg: 6 Mg at 2.80–3.23 Å, 2 W at 2.93 Å, 2 Rb at 3.51 Å
   W: 12 Mg at 2.93–3.35 Å, 4 Rb at 4.74 Å

* * *

## Polymorphs of RbMg6WO8 (±10 kJ/mol)

A) P4/mmm, 178.7 Å³ per formula unit, energy above the lowest 594.2 kJ/mol; a = 4.488 Å, c = 8.871 Å
   Rb: 6 O at 2.24–2.42 Å
   Mg: 6 O at 2.11–2.33 Å
   W: 6 O at 2.02–2.24 Å
   O: 0 to 2 W at 2.02–2.24 Å, 4 to 6 Mg at 2.11–2.33 Å, 0 to 2 Rb at 2.24–2.42 Å
B) P1, 195.5 Å³ per formula unit, energy above the lowest 0.0 kJ/mol; a = 4.049 Å, b = 4.049 Å, c = 11.927 Å, α = 91.4 °, β = 90.1 °, γ = 90.0 °
   Rb: 5 O at 2.87–3.15 Å
   Mg: 5 to 6 O at 2.01–2.32 Å
   W: 5 O at 2.02–2.31 Å
   O: 1 to 6 Mg at 2.01–2.32 Å, 0 to 2 Rb at 2.87–3.15 Å, 0 to 2 W at 2.02–2.31 Å

* * *

## Polymorphs of RbMg6YO8 (±7 meV/atom)

A) P4/mmm, 188.1 Å³ per formula unit, energy above the lowest 312 meV/atom
   Rb: 6 O at 2.28–2.42 Å
   Y: 6 O at 2.11–2.28 Å
   Mg: 6 O at 2.10–2.43 Å
   O: 0 to 2 Y at 2.11–2.28 Å, 4 to 6 Mg at 2.10–2.43 Å, 0 to 2 Rb at 2.28–2.42 Å
B) P1, 214.0 Å³ per formula unit, energy above the lowest 0 meV/atom
   Rb: 5 O at 2.59–3.70 Å
   Y: 5 O at 2.14–2.68 Å
   Mg: 5 to 6 O at 1.96–2.35 Å
   O: 0 to 6 Mg at 1.96–2.35 Å, 0 to 2 Y at 2.14–2.68 Å, 0 to 2 Rb at 2.59–3.70 Å

* * *

## Polymorphs of RbMg6Zr (±1.2 kcal/mol)

A) P-6m2, 205.5 Å³ per formula unit, energy above the lowest 0.0 kcal/mol
   Rb: 12 Mg at 3.34–3.37 Å, 6 Zr at 4.69 Å, 2 Rb at 5.23 Å
   Mg: 6 Mg at 3.13–3.26 Å, 2 Rb at 3.34 Å, 2 Zr at 3.37 Å
   Mg: 6 Mg at 3.18–3.26 Å, 2 Zr at 3.20 Å, 2 Rb at 3.37 Å
   Zr: 12 Mg at 3.20–3.37 Å, 6 Rb at 4.69 Å
B) P4/mmm, 215.2 Å³ per formula unit, energy above the lowest 1.8 kcal/mol
   Rb: 12 Mg at 3.42–3.56 Å, 2 Rb at 4.60 Å, 4 Zr at 4.84 Å
   Mg: 8 Mg at 3.35 Å, 2 Zr at 3.42 Å, 2 Rb at 3.42 Å
   Mg: 6 Mg at 2.99–3.35 Å, 2 Zr at 3.12 Å, 2 Rb at 3.56 Å
   Zr: 12 Mg at 3.12–3.42 Å, 4 Rb at 4.84 Å

* * *

## Polymorphs of RbMgBr3O6 (±7 meV/atom)

1) Cc, 225.4 Å³ per formula unit, relative energy 0 meV/atom
   Rb: 6 O at 2.85–3.42 Å, 2 Br at 3.34–3.37 Å
   Mg: 5 O at 1.95–2.57 Å
   Br: 1 to 2 O at 1.72–1.83 Å, 0 to 2 Rb at 3.34–3.37 Å
   O: 0 to 1 O at 1.21 Å, 0 to 1 Mg at 1.95–2.57 Å, 0 to 2 Rb at 2.85–3.42 Å, 0 to 1 Br at 1.72–1.83 Å

2) Cc, 218.6 Å³ per formula unit, relative energy 17 meV/atom
   Rb: 6 O at 2.72–3.75 Å, 1 Br at 3.30 Å
   Mg: 6 O at 1.94–2.43 Å
   Br: 1 to 3 O at 1.65–1.89 Å, 0 to 1 Rb at 3.30 Å
   O: 0 to 1 Br at 1.65–1.89 Å, 1 Mg at 1.94–2.43 Å, 1 Rb at 2.72–3.75 Å, 0 to 1 O at 1.46 Å

3) P1, 212.9 Å³ per formula unit, relative energy 104 meV/atom
   Rb: 6 O at 2.74–3.28 Å, 0 to 1 Br at 3.31 Å
   Mg: 6 O at 2.05–2.23 Å
   Br: 2 O at 1.73–1.81 Å, 0 to 1 Rb at 3.31 Å
   O: 1 Br at 1.73–1.81 Å, 1 Mg at 2.05–2.23 Å, 1 Rb at 2.74–3.28 Å